## Relaxed crystal structures (calculated, ±0.03 eV/atom)

Li2FeTi3O8
Space group R32 (No. 155), 42 atoms in the conventional cell
Cell: a = 5.898 Å, c = 14.721 Å
Li ×6 at 0.6667 0.3333 0.4554; neighbours 4 O at 1.97–2.07 Å
Ti ×9 at 0.1349 0.8016 0.3333; neighbours 6 O at 1.85–2.08 Å
Fe ×3 at 0.0000 0.0000 0.5000; neighbours 6 O at 2.09 Å
O ×6 at 0.6667 0.3333 0.5963; neighbours 3 Ti at 2.00 Å, 1 Li at 2.07 Å
O ×18 at 0.8437 0.6931 0.4065; neighbours 2 Ti at 1.85–2.08 Å, 1 Li at 1.97 Å, 1 Fe at 2.09 Å
Volume 147.8 Å³ per formula unit, formation energy -2.835 eV/atom
Same arrangement of atoms: Li2NiTi3O8, Li2CoTi3O8

Li2Fe2TiO5
Space group P1 (No. 1), 20 atoms in the conventional cell
Cell: a = 5.074 Å, b = 5.082 Å, c = 7.771 Å, α = 71.09 °, β = 83.94 °, γ = 70.62 °
Li ×1 at 0.5063 0.8962 0.1982; neighbours 6 O at 2.01–2.11 Å
Li ×1 at 0.4952 0.4837 0.0044; neighbours 6 O at 2.01–2.32 Å
Li ×1 at 0.9930 0.4081 0.1972; neighbours 6 O at 2.04–2.13 Å
Li ×1 at 0.9942 0.2112 0.5902; neighbours 6 O at 2.01–2.21 Å
Ti ×1 at 0.5026 0.2960 0.3880; neighbours 6 O at 1.92–2.05 Å
Ti ×1 at 0.0125 0.9939 0.0059; neighbours 6 O at 1.88–2.11 Å
Fe ×1 at 0.5022 0.7024 0.6043; neighbours 6 O at 2.05–2.20 Å
Fe ×1 at 0.0083 0.8040 0.3934; neighbours 6 O at 2.06–2.20 Å
Fe ×1 at 0.9895 0.6015 0.7993; neighbours 6 O at 2.00–2.22 Å
Fe ×1 at 0.4951 0.0946 0.8081; neighbours 6 O at 2.02–2.17 Å
O ×1 at 0.7684 0.3333 0.8155; neighbours 3 Fe at 2.00–2.20 Å, 1 Ti at 2.00 Å, 2 Li at 2.06–2.14 Å
O ×1 at 0.2656 0.4323 0.5917; neighbours 1 Ti at 2.05 Å, 1 Li at 2.05 Å, 4 Fe at 2.08–2.22 Å
O ×1 at 0.7449 0.1578 0.2007; neighbours 2 Ti at 1.96–2.11 Å, 3 Li at 2.01–2.08 Å, 1 Fe at 2.08 Å
O ×1 at 0.7463 0.9761 0.5842; neighbours 1 Ti at 1.99 Å, 1 Li at 2.01 Å, 4 Fe at 2.09–2.18 Å
O ×1 at 0.2400 0.8376 0.8120; neighbours 1 Ti at 2.01 Å, 3 Fe at 2.04–2.12 Å, 2 Li at 2.07–2.21 Å
O ×1 at 0.2279 0.2320 0.0073; neighbours 1 Ti at 1.88 Å, 3 Li at 2.04–2.15 Å, 2 Fe at 2.09–2.13 Å
O ×1 at 0.2623 0.0678 0.3977; neighbours 1 Ti at 1.92 Å, 3 Li at 2.06–2.11 Å, 2 Fe at 2.12–2.15 Å
O ×1 at 0.7613 0.7796 0.0005; neighbours 1 Ti at 1.94 Å, 3 Li at 2.01–2.32 Å, 2 Fe at 2.02–2.11 Å
O ×1 at 0.7288 0.5469 0.4037; neighbours 1 Ti at 2.01 Å, 3 Li at 2.03–2.13 Å, 2 Fe at 2.05–2.20 Å
O ×1 at 0.2556 0.6451 0.1979; neighbours 2 Ti at 2.03 Å, 3 Li at 2.04–2.08 Å, 1 Fe at 2.06 Å
Volume 89.4 Å³ per formula unit, formation energy -2.261 eV/atom

Li2Fe2TiO5
Space group P1 (No. 1), 20 atoms in the conventional cell
Cell: a = 5.169 Å, b = 5.192 Å, c = 7.694 Å, α = 82.18 °, β = 70.77 °, γ = 67.91 °
Li ×1 at 0.3112 0.5221 0.4024; neighbours 5 O at 2.02–2.14 Å
Li ×1 at 0.6952 0.4949 0.6026; neighbours 6 O at 2.01–2.17 Å
Li ×1 at 0.6230 0.0262 0.7991; neighbours 5 O at 1.99–2.09 Å
Li ×1 at 0.0071 0.9977 0.9956; neighbours 6 O at 2.03–2.18 Å
Ti ×1 at 0.0835 0.4966 0.8015; neighbours 6 O at 1.91–2.12 Å
Ti ×1 at 0.7803 0.9958 0.4092; neighbours 6 O at 1.93–2.02 Å, 1 Fe at 2.82 Å
Fe ×1 at 0.2116 0.0019 0.6067; neighbours 6 O at 2.00–2.24 Å, 1 Ti at 2.82 Å
Fe ×1 at 0.4082 0.9974 0.1893; neighbours 6 O at 2.06–2.23 Å
Fe ×1 at 0.9144 0.4940 0.1974; neighbours 6 O at 2.05–2.14 Å
Fe ×1 at 0.4918 0.5050 0.0021; neighbours 6 O at 2.03–2.18 Å
O ×1 at 0.6526 0.2524 0.2110; neighbours 1 Ti at 2.00 Å, 2 Li at 2.06–2.15 Å, 3 Fe at 2.12–2.20 Å
O ×1 at 0.5735 0.7568 0.4022; neighbours 1 Ti at 1.93 Å, 2 Li at 2.01–2.14 Å, 3 Fe at 2.10–2.13 Å
O ×1 at 0.8630 0.2724 0.8000; neighbours 1 Ti at 1.91 Å, 3 Li at 2.01–2.09 Å, 2 Fe at 2.08 Å
O ×1 at 0.0444 0.2045 0.3989; neighbours 1 Ti at 2.02 Å, 3 Fe at 2.04–2.10 Å, 1 Li at 2.17 Å
O ×1 at 0.1211 0.7541 0.2144; neighbours 1 Ti at 2.01 Å, 2 Li at 2.02–2.07 Å, 3 Fe at 2.05–2.23 Å
O ×1 at 0.7523 0.7489 0.9879; neighbours 1 Ti at 1.98 Å, 2 Li at 1.99–2.18 Å, 3 Fe at 2.06–2.14 Å
O ×1 at 0.9450 0.7515 0.6009; neighbours 2 Ti at 2.00–2.03 Å, 3 Li at 2.06–2.17 Å, 1 Fe at 2.24 Å
O ×1 at 0.2496 0.2526 0.9802; neighbours 1 Ti at 1.93 Å, 2 Li at 2.00–2.11 Å, 3 Fe at 2.10–2.18 Å
O ×1 at 0.4534 0.2517 0.5971; neighbours 2 Ti at 1.98–2.12 Å, 3 Li at 2.03–2.10 Å, 1 Fe at 2.09 Å
O ×1 at 0.3188 0.7236 0.8017; neighbours 1 Ti at 1.99 Å, 2 Fe at 2.00–2.03 Å, 2 Li at 2.03–2.08 Å
Volume 90.3 Å³ per formula unit, formation energy -2.272 eV/atom

Li2FeTi3O8
Space group P2_13 (No. 198), 56 atoms in the conventional cell
Cell: a = 8.357 Å
Li ×4 at 0.1261 0.8739 0.3739; neighbours 6 O at 2.10–2.13 Å
Li ×4 at 0.2475 0.7475 0.7525; neighbours 4 O at 1.97 Å
Ti ×12 at 0.1156 0.6227 0.1294; neighbours 6 O at 1.86–2.06 Å
Fe ×4 at 0.0015 0.4985 0.5015; neighbours 4 O at 1.98 Å
O ×12 at 0.1056 0.1275 0.3910; neighbours 2 Ti at 1.86–1.95 Å, 2 Li at 1.98–2.13 Å
O ×4 at 0.1111 0.6111 0.8889; neighbours 1 Li at 1.97 Å, 3 Ti at 2.01 Å
O ×12 at 0.1238 0.1438 0.8591; neighbours 2 Ti at 1.91–1.99 Å, 1 Fe at 1.98 Å, 1 Li at 2.10 Å
O ×4 at 0.1387 0.3613 0.6387; neighbours 1 Fe at 1.99 Å, 3 Ti at 2.06 Å
Volume 145.9 Å³ per formula unit, formation energy -2.860 eV/atom
Same arrangement of atoms: Li2NiTi3O8, Li2MnTi3O8, Li2MgTi3O8, Li2CoTi3O8

* * *

### Li2FeTiO4
Space group C2 (No. 5), 64 atoms in the conventional cell
Cell: a = 8.359 Å, b = 8.363 Å, c = 8.340 Å, β = 90.50 °
Li ×4 at 0.8792 0.1260 0.1287
Li ×4 at 0.8725 0.6235 0.6234
Li ×4 at 0.8761 0.3777 0.3747
Li ×4 at 0.3750 0.3731 0.8736
Ti ×4 at 0.1251 0.8685 0.6251
Ti ×4 at 0.1267 0.3807 0.1233
Fe ×4 at 0.1279 0.6250 0.8738
Fe ×4 at 0.1244 0.1251 0.3776
O ×4 at 0.3738 0.6061 0.3805
O ×4 at 0.8824 0.6091 0.8739
O ×4 at 0.1305 0.1417 0.1311
O ×4 at 0.1233 0.6406 0.6235
O ×4 at 0.3624 0.3804 0.1348
O ×4 at 0.8635 0.3774 0.6384
O ×4 at 0.6132 0.3706 0.3863
O ×4 at 0.1128 0.3701 0.8867
Volume 72.9 Å³ per formula unit, formation energy -2.476 eV/atom

### Li3Fe3Ti2O10
Space group P-1 (No. 2), 18 atoms in the conventional cell
Cell: a = 5.032 Å, b = 5.124 Å, c = 7.697 Å, α = 73.48 °, β = 73.68 °, γ = 77.88 °
Li ×2 at 0.5169 0.7839 0.3943
Li ×1 at 0.0000 0.5000 0.5000
Ti ×2 at 0.0225 0.8840 0.6890
Fe ×1 at 0.5000 0.0000 0.0000
Fe ×2 at 0.9636 0.3166 0.8967
O ×2 at 0.2297 0.9567 0.8577
O ×2 at 0.7816 0.8936 0.5242
O ×2 at 0.7850 0.6785 0.9384
O ×2 at 0.2588 0.7965 0.2291
O ×2 at 0.1973 0.5381 0.6678
Volume 180.8 Å³ per formula unit, formation energy -2.367 eV/atom